Relaxed crystal structure (computed, ±1.2 kcal/mol per atom)

### BaCoH2C3ClO8
Space group C2/c (No. 15), 128 atoms in the conventional cell
Cell: a = 21.355 Å, b = 8.179 Å, c = 9.716 Å, β = 104.20 °
Ba ×8 at 0.1139 0.8202 0.7889; neighbours 9 O at 2.65–3.16 Å, 1 Cl at 3.43 Å
Co ×8 at 0.1470 0.6450 0.4288; neighbours 5 O at 1.84–2.14 Å, 1 Cl at 2.46 Å
H ×8 at 0.0008 0.5535 0.8289; neighbours 1 O at 0.97 Å
H ×8 at 0.4898 0.5813 0.6700; neighbours 1 O at 0.98 Å
C ×8 at 0.1287 0.6177 0.1279; neighbours 2 O at 1.25 Å, 1 C at 1.54 Å
C ×8 at 0.2309 0.8471 0.6483; neighbours 3 O at 1.24–1.33 Å
C ×8 at 0.1269 0.8013 0.1600; neighbours 2 O at 1.23–1.27 Å, 1 C at 1.54 Å
Cl ×8 at 0.0367 0.6982 0.4523; neighbours 1 Co at 2.46 Å, 1 Ba at 3.43 Å
O ×8 at 0.1363 0.8352 0.2910; neighbours 1 C at 1.27 Å, 1 Co at 2.03 Å, 1 Ba at 2.86 Å
O ×8 at 0.1156 0.9026 0.0629; neighbours 1 C at 1.23 Å, 2 Ba at 2.74–3.16 Å
O ×8 at 0.2637 0.9080 0.5668; neighbours 1 C at 1.28 Å, 1 Co at 1.95 Å
O ×4 at 0.0000 0.6268 0.7500; neighbours 2 H at 0.97 Å, 2 Ba at 2.85 Å
O ×4 at 0.5000 0.5052 0.7500; neighbours 2 H at 0.98 Å, 2 Ba at 2.81 Å
O ×8 at 0.1327 0.5794 0.0049; neighbours 1 C at 1.26 Å, 1 Co at 2.03 Å, 1 Ba at 2.83 Å
O ×8 at 0.1241 0.5245 0.2274; neighbours 1 C at 1.25 Å, 1 Co at 2.14 Å, 1 Ba at 2.90 Å
O ×8 at 0.1749 0.7769 0.5850; neighbours 1 C at 1.33 Å, 1 Co at 1.84 Å, 1 Ba at 2.65 Å
O ×8 at 0.2440 0.8541 0.7796; neighbours 1 C at 1.24 Å, 1 Ba at 2.82 Å
Volume 205.6 Å³ per formula unit, formation energy -570 kcal/mol